# Relaxed crystal structure (computed, from a machine-learned potential, ±0.03 eV per atom)

CaF3
Space group R3m (No. 160), 12 atoms in the conventional cell
Cell: a = 4.166 Å, c = 8.967 Å
Ca ×3 at 0.3333 0.6667 0.6646; neighbours 14 F at 2.33–2.91 Å
F ×3 at 0.3333 0.6667 0.3973; neighbours 4 Ca at 2.40–2.48 Å
F ×3 at 0.3333 0.6667 0.9247; neighbours 4 Ca at 2.33–2.49 Å
F ×3 at 0.3333 0.6667 0.1799; neighbours 6 Ca at 2.76–2.91 Å
Volume 44.9 Å³ per formula unit, formation energy -11.47 eV per formula unit
Same arrangement of atoms: SrF3, BaF3

# Relaxed crystal structures (±0.7 kcal/mol per atom)

### CaF
Space group P-3m1 (No. 164), 4 atoms in the conventional cell
Cell: a = 3.815 Å, c = 6.358 Å
Ca ×2 at 0.6667 0.3333 0.2522
F ×2 at 0.6667 0.3333 0.8776
Volume 40.1 Å³ per formula unit, formation energy -139 kcal/mol
Same arrangement of atoms: YbF, CuI

---

### CaFeF6
Space group P-1 (No. 2), 8 atoms in the conventional cell
Cell: a = 4.866 Å, b = 5.230 Å, c = 5.425 Å, α = 91.18 °, β = 114.53 °, γ = 117.03 °
Ca ×1 at 0.0000 0.5000 0.5000
Fe ×1 at 0.0000 0.0000 0.0000
F ×2 at 0.8445 0.0627 0.2242
F ×2 at 0.1452 0.7838 0.2104
F ×2 at 0.5590 0.6484 0.7671
Volume 108.1 Å³ per formula unit, formation energy -516 kcal/mol

---

### CaFeF5
Space group C2/c (No. 15), 28 atoms in the conventional cell
Cell: a = 8.993 Å, b = 6.458 Å, c = 7.611 Å, β = 115.21 °
Ca ×4 at 0.5000 0.0445 0.7500
Fe ×4 at 0.5000 0.5000 0.0000
F ×4 at 0.5000 0.5775 0.2500
F ×8 at 0.7705 0.9783 0.3814
F ×8 at 0.4876 0.2045 0.0293
Volume 100.0 Å³ per formula unit, formation energy -531 kcal/mol

---

### CaFeF4
Space group C2/c (No. 15), 24 atoms in the conventional cell
Cell: a = 11.416 Å, b = 5.351 Å, c = 5.360 Å, β = 112.86 °
Ca ×4 at 0.0000 0.7601 0.7500
Fe ×4 at 0.2500 0.2500 0.0000
F ×8 at 0.8881 0.5588 0.9813
F ×8 at 0.1377 0.0403 0.6457
Volume 75.4 Å³ per formula unit, formation energy -460 kcal/mol

---

### CaFeF5
Space group P2_1/c (No. 14), 28 atoms in the conventional cell
Cell: a = 5.467 Å, b = 10.078 Å, c = 7.564 Å, β = 109.77 °
Ca ×4 at 0.0306 0.0199 0.7548
Fe ×4 at 0.6069 0.7541 0.9004
F ×4 at 0.8948 0.8801 0.9449
F ×4 at 0.8565 0.6123 0.9961
F ×4 at 0.6132 0.3986 0.6898
F ×4 at 0.6725 0.1395 0.6384
F ×4 at 0.6531 0.7028 0.6631
Volume 98.0 Å³ per formula unit, formation energy -531 kcal/mol

---

### CaFe2F10
Space group Pc (No. 7), 26 atoms in the conventional cell
Cell: a = 5.278 Å, b = 9.885 Å, c = 7.538 Å, β = 111.45 °
Ca ×2 at 0.5371 0.7646 0.7623
Fe ×2 at 0.8873 0.0084 0.6154
Fe ×2 at 0.1128 0.4975 0.8859
F ×2 at 0.6082 0.1230 0.5596
F ×2 at 0.4067 0.5994 0.9208
F ×2 at 0.6564 0.8741 0.5199
F ×2 at 0.3260 0.3586 0.9974
F ×2 at 0.9096 0.6447 0.7854
F ×2 at 0.1066 0.1368 0.7202
F ×2 at 0.8278 0.4032 0.8481
F ×2 at 0.1673 0.8972 0.6461
F ×2 at 0.8688 0.9421 0.8566
F ×2 at 0.1146 0.4468 0.6368
Volume 183.0 Å³ per formula unit, formation energy -745 kcal/mol

---

### KCaFe2F9
Space group C222_1 (No. 20), 156 atoms in the conventional cell
Cell: a = 7.479 Å, b = 12.584 Å, c = 22.853 Å
K ×4 at 0.0000 0.0076 0.2500
K ×8 at 0.0264 0.9830 0.0839
Ca ×4 at 0.5264 0.0000 0.0000
Ca ×8 at 0.2381 0.7454 0.3328
Fe ×8 at 0.7809 0.2491 0.0021
Fe ×8 at 0.7608 0.2436 0.1644
Fe ×8 at 0.4929 0.0061 0.6691
F ×8 at 0.7773 0.1023 0.0233
F ×8 at 0.0449 0.8172 0.1830
F ×8 at 0.1142 0.6246 0.1431
F ×8 at 0.7863 0.1885 0.2413
F ×8 at 0.0125 0.4465 0.0913
F ×8 at 0.0316 0.2648 0.0168
F ×4 at 0.0000 0.5413 0.2500
F ×8 at 0.1644 0.7906 0.4239
F ×8 at 0.7198 0.0612 0.3417
F ×8 at 0.7262 0.1036 0.4824
F ×8 at 0.2661 0.9276 0.3179
F ×8 at 0.8944 0.3640 0.1923
F ×8 at 0.9816 0.1789 0.1432
F ×8 at 0.2314 0.7926 0.0832
Volume 179.2 Å³ per formula unit, formation energy -919 kcal/mol

---

### Na2Ca2MnFeZr2Si4O17F
Space group P1 (No. 1), 60 atoms in the conventional cell
Cell: a = 7.130 Å, b = 9.829 Å, c = 10.787 Å, α = 89.52 °, β = 71.88 °, γ = 89.89 °
Na ×1 at 0.3333 0.1148 0.0690
Na ×1 at 0.6557 0.6142 0.4304
Na ×1 at 0.6550 0.8871 0.9309
Na ×1 at 0.3428 0.3830 0.5673
Ca ×1 at 0.5226 0.3842 0.2060
Ca ×1 at 0.4759 0.8858 0.2984
Ca ×1 at 0.4736 0.6188 0.8002
Ca ×1 at 0.5183 0.1120 0.7085
Zr ×1 at 0.0246 0.3990 0.2076
Zr ×1 at 0.9754 0.8938 0.2947
Zr ×1 at 0.9786 0.6061 0.7924
Zr ×1 at 0.0252 0.1008 0.7099
Mn ×1 at 0.1506 0.8838 0.9390
Mn ×1 at 0.8631 0.3766 0.5589
Fe ×1 at 0.8656 0.1242 0.0616
Fe ×1 at 0.1609 0.6099 0.4373
Si ×1 at 0.2176 0.1668 0.3787
Si ×1 at 0.7855 0.6729 0.1183
Si ×1 at 0.7846 0.8296 0.6199
Si ×1 at 0.2186 0.3314 0.8797
Si ×1 at 0.6672 0.1672 0.3862
Si ×1 at 0.3319 0.6684 0.1163
Si ×1 at 0.3326 0.8327 0.6143
Si ×1 at 0.6707 0.3298 0.8854
O ×1 at 0.2105 0.2598 0.2557
O ×1 at 0.7821 0.7601 0.2458
O ×1 at 0.7818 0.7397 0.7477
O ×1 at 0.2110 0.2410 0.7566
O ×1 at 0.9664 0.4894 0.3781
O ×1 at 0.0316 0.9828 0.1240
O ×1 at 0.0462 0.5287 0.6167
O ×1 at 0.9671 0.0109 0.8810
O ×1 at 0.1768 0.0109 0.3500
O ×1 at 0.8239 0.5155 0.1458
O ×1 at 0.8215 0.9858 0.6512
O ×1 at 0.1802 0.4882 0.8496
O ×1 at 0.4515 0.1765 0.3637
O ×1 at 0.5585 0.6908 0.1166
O ×1 at 0.5553 0.8132 0.6231
O ×1 at 0.4505 0.3161 0.8702
O ×1 at 0.6693 0.2578 0.0187
O ×1 at 0.3255 0.7636 0.4829
O ×1 at 0.3188 0.7397 0.9857
O ×1 at 0.6548 0.2389 0.5203
O ×1 at 0.7213 0.0066 0.3799
O ×1 at 0.2860 0.5072 0.1198
O ×1 at 0.2833 0.9936 0.6202
O ×1 at 0.7238 0.4906 0.8752
O ×1 at 0.8005 0.2503 0.2578
O ×1 at 0.2035 0.7439 0.2495
O ×1 at 0.2034 0.7525 0.7451
O ×1 at 0.8008 0.2498 0.7554
O ×1 at 0.0882 0.2800 0.0218
O ×1 at 0.9201 0.7740 0.4813
O ×1 at 0.9251 0.7310 0.9798
O ×1 at 0.0906 0.2197 0.5203
O ×1 at 0.3844 0.5098 0.3800
O ×1 at 0.3664 0.9876 0.8847
F ×1 at 0.5943 0.0010 0.1152
F ×1 at 0.5950 0.5003 0.6198
Volume 359.2 Å³ per formula unit, formation energy -2149 kcal/mol